Crystal structures (calculated, ±0.03 eV/atom)

### CuMn3O8
Space group C2/m (No. 12), 24 atoms in the conventional cell
Cell: a = 9.855 Å, b = 5.589 Å, c = 5.546 Å, β = 118.79 °
Mn ×4 at 0.7500 0.2500 0.0000; neighbours 6 O at 1.83–1.92 Å, 2 Mn at 2.79 Å
Mn ×2 at 0.5000 0.0000 0.0000; neighbours 6 O at 1.90 Å
Cu ×2 at 0.0000 0.5000 0.5000; neighbours 6 O at 1.85–2.42 Å
O ×4 at 0.7194 0.0000 0.2036; neighbours 3 Mn at 1.90 Å
O ×4 at 0.7760 0.0000 0.8124; neighbours 2 Mn at 1.83 Å, 1 Cu at 2.42 Å
O ×8 at 0.5299 0.2217 0.7696; neighbours 1 Cu at 1.85 Å, 2 Mn at 1.90–1.92 Å
Volume 133.9 Å³ per formula unit, formation energy -1.318 eV/atom

### Na4Ga3Si3IO12
Space group P-43n (No. 218), 46 atoms in the conventional cell
Cell: a = 9.050 Å
Na ×8 at 0.8072 0.8072 0.1928; neighbours 3 O at 2.29 Å, 1 I at 3.02 Å
Ga ×6 at 0.0000 0.5000 0.2500; neighbours 4 O at 1.82 Å
Si ×6 at 0.7500 0.5000 0.0000; neighbours 4 O at 1.62 Å
I ×2 at 0.0000 0.0000 0.0000; neighbours 4 Na at 3.02 Å
O ×24 at 0.5637 0.8633 0.1530; neighbours 1 Si at 1.62 Å, 1 Ga at 1.82 Å, 1 Na at 2.29 Å
Volume 370.6 Å³ per formula unit, formation energy -2.594 eV/atom
Same arrangement of atoms: Na4Al3Si3ClO12, Ag4Be3P3BrO12, Li4Be3P3IO12, Na4Al3Si3BrO12

* * *

Crystal structures (±0.04 eV per atom)

CaCu3Ga2Nb2O12
Space group C2/m (No. 12), 40 atoms in the conventional cell
Cell: a = 10.509 Å, b = 7.445 Å, c = 7.439 Å, β = 134.76 °
Ca ×2 at 0.0000 0.0000 0.0000; neighbours 12 O at 2.61–2.63 Å
Nb ×4 at 0.7500 0.2500 0.5000; neighbours 6 O at 1.96–1.98 Å
Ga ×4 at 0.2500 0.2500 0.0000; neighbours 6 O at 1.98–2.01 Å
Cu ×2 at 0.0000 0.5000 0.0000; neighbours 4 O at 1.97 Å
Cu ×2 at 0.0000 0.5000 0.5000; neighbours 4 O at 1.97 Å
Cu ×2 at 0.5000 0.5000 0.5000; neighbours 4 O at 1.96 Å
O ×4 at 0.1764 0.0000 0.8709; neighbours 1 Cu at 1.96 Å, 2 Ga at 1.98 Å, 1 Ca at 2.62 Å
O ×4 at 0.1760 0.0000 0.4782; neighbours 1 Cu at 1.97 Å, 2 Nb at 1.98 Å, 1 Ca at 2.61 Å
O ×8 at 0.0037 0.6959 0.1808; neighbours 1 Nb at 1.96 Å, 1 Cu at 1.97 Å, 1 Ga at 2.01 Å, 1 Ca at 2.62 Å
O ×8 at 0.6953 0.1772 0.6934; neighbours 1 Nb at 1.96 Å, 1 Cu at 1.97 Å, 1 Ga at 2.00 Å, 1 Ca at 2.63 Å
Volume 206.6 Å³ per formula unit, formation energy -43.15 eV per formula unit

MgO
Space group Pm-3m (No. 221), 2 atoms in the conventional cell
Cell: a = 2.611 Å
Mg ×1 at 0.5000 0.5000 0.5000; neighbours 8 O at 2.26 Å
O ×1 at 0.0000 0.0000 0.0000; neighbours 8 Mg at 2.26 Å
Volume 17.8 Å³ per formula unit, formation energy -4.60 eV per formula unit
Same arrangement of atoms: RbBr, SnSb, LaS, KI

U3P2S
Space group P-3m1 (No. 164), 6 atoms in the conventional cell
Cell: a = 3.946 Å, c = 9.592 Å
U ×1 at 0.0000 0.0000 0.0000; neighbours 6 P at 2.79 Å, 12 U at 3.93–3.95 Å
U ×2 at 0.3333 0.6667 0.6661; neighbours 3 P at 2.78 Å, 3 S at 2.78 Å, 3 U at 3.93 Å
P ×2 at 0.3333 0.6667 0.1680; neighbours 6 U at 2.78 Å
S ×1 at 0.0000 0.0000 0.5000; neighbours 6 U at 2.78 Å
Volume 129.4 Å³ per formula unit, formation energy -9.02 eV per formula unit